Crystal structures of Li3Mn3TeO8 (calculated, from a machine-learned potential, ±2 kcal/mol)

a) C2/c, 160.6 Å³ per formula unit, energy above the lowest 0.4 kcal/mol
   Li: 5 to 6 O at 2.05–2.21 Å
   Mn: 6 O at 1.89–2.30 Å
   Te: 6 O at 1.91–1.94 Å
   O: 2 to 3 Mn at 1.89–2.30 Å, 2 Li at 2.05–2.21 Å, 0 to 1 Te at 1.91–1.94 Å
b) P2/c, 159.7 Å³ per formula unit, energy above the lowest 0.9 kcal/mol
   Li: 6 O at 2.10–2.44 Å
   Mn: 6 O at 1.89–2.24 Å
   Te: 6 O at 1.91–1.93 Å
   O: 2 to 3 Mn at 1.89–2.24 Å, 2 to 3 Li at 2.10–2.44 Å, 0 to 1 Te at 1.91–1.93 Å
c) P2_1, 161.3 Å³ per formula unit, energy above the lowest 1.9 kcal/mol
   Li: 4 to 6 O at 2.03–2.47 Å
   Mn: 6 O at 1.87–2.36 Å
   Te: 6 O at 1.90–1.94 Å
   O: 2 to 3 Mn at 1.87–2.36 Å, 1 to 3 Li at 2.03–2.47 Å, 0 to 1 Te at 1.90–1.94 Å
d) C2/c, 160.7 Å³ per formula unit, energy above the lowest 0.0 kcal/mol
   Li: 5 to 6 O at 2.02–2.28 Å
   Mn: 6 O at 1.88–2.26 Å
   Te: 6 O at 1.91 Å
   O: 2 to 3 Mn at 1.88–2.26 Å, 2 Li at 2.02–2.28 Å, 0 to 1 Te at 1.91 Å
e) P1, 160.4 Å³ per formula unit, energy above the lowest 1.9 kcal/mol
   Li: 5 to 6 O at 2.06–2.41 Å
   Mn: 6 O at 1.88–2.34 Å
   Te: 6 O at 1.91–1.95 Å
   O: 2 to 3 Mn at 1.88–2.34 Å, 2 to 3 Li at 2.06–2.41 Å, 0 to 1 Te at 1.91–1.95 Å
f) P-1, 160.1 Å³ per formula unit, energy above the lowest 2.2 kcal/mol
   Li: 6 O at 2.06–2.43 Å
   Mn: 6 O at 1.89–2.31 Å
   Te: 6 O at 1.91–1.94 Å
   O: 2 to 3 Mn at 1.89–2.31 Å, 2 to 3 Li at 2.06–2.43 Å, 0 to 1 Te at 1.91–1.94 Å

---

Crystal structures of Li3Mn4SnO8 (±7 meV/atom)

1) C2/c, 163.6 Å³ per formula unit, relative energy 0 meV/atom; a = 10.650 Å, b = 6.163 Å, c = 10.533 Å, β = 108.8 °
   Li: 4 to 6 O at 2.04–2.31 Å
   Mn: 6 O at 1.93–2.26 Å
   Sn: 6 O at 2.06–2.09 Å
   O: 2 to 4 Mn at 1.93–2.26 Å, 1 to 2 Li at 2.04–2.31 Å, 0 to 1 Sn at 2.06–2.09 Å

2) P-1, 162.7 Å³ per formula unit, relative energy 3 meV/atom; a = 6.099 Å, b = 6.103 Å, c = 6.118 Å, α = 60.7 °, β = 60.3 °, γ = 60.4 °
   Li: 6 O at 2.04–2.41 Å
   Mn: 6 O at 1.93–2.30 Å
   Sn: 6 O at 2.07–2.08 Å
   O: 2 to 4 Mn at 1.93–2.30 Å, 0 to 1 Sn at 2.07–2.08 Å, 2 to 3 Li at 2.04–2.41 Å

---

Crystal structures of Li3Mn4TiO8 (±2 kcal/mol)

a) P-1, 156.7 Å³ per formula unit, energy above the lowest 0.0 kcal/mol; a = 6.020 Å, b = 6.044 Å, c = 6.047 Å, α = 90.7 °, β = 119.8 °, γ = 119.3 °
   Li: 6 O at 2.04–2.35 Å
   Ti: 6 O at 1.98–2.01 Å
   Mn: 6 O at 1.94–2.27 Å
   O: 2 to 4 Mn at 1.94–2.27 Å, 0 to 1 Ti at 1.98–2.01 Å, 2 to 3 Li at 2.04–2.35 Å
b) P-1, 155.8 Å³ per formula unit, energy above the lowest 1.4 kcal/mol; a = 6.000 Å, b = 6.038 Å, c = 10.429 Å, α = 74.8 °, β = 73.5 °, γ = 60.4 °
   Li: 5 to 6 O at 2.02–2.44 Å
   Ti: 6 O at 1.94–2.03 Å
   Mn: 6 O at 1.93–2.25 Å
   O: 2 to 4 Mn at 1.93–2.25 Å, 0 to 1 Ti at 1.94–2.03 Å, 1 to 3 Li at 2.02–2.44 Å
c) P-1, 155.7 Å³ per formula unit, energy above the lowest 1.6 kcal/mol; a = 6.006 Å, b = 6.074 Å, c = 10.355 Å, α = 89.2 °, β = 73.2 °, γ = 60.6 °
   Li: 5 to 6 O at 2.04–2.45 Å
   Ti: 6 O at 1.95–2.02 Å
   Mn: 6 O at 1.93–2.26 Å
   O: 2 to 4 Mn at 1.93–2.26 Å, 0 to 1 Ti at 1.95–2.02 Å, 1 to 3 Li at 2.04–2.45 Å
d) P-1, 155.5 Å³ per formula unit, energy above the lowest 0.9 kcal/mol; a = 5.961 Å, b = 6.048 Å, c = 10.410 Å, α = 89.5 °, β = 73.7 °, γ = 60.9 °
   Li: 5 to 6 O at 2.04–2.34 Å
   Ti: 6 O at 1.89–2.10 Å
   Mn: 6 O at 1.94–2.26 Å
   O: 0 to 1 Ti at 1.89–2.10 Å, 1 to 3 Li at 2.04–2.34 Å, 2 to 4 Mn at 1.94–2.26 Å

---

Crystal structures of Li3MnAl2O6 (±8 kJ/mol)

1) P2_1/c, 115.6 Å³ per formula unit, energy above the lowest 38.8 kJ/mol; a = 5.812 Å, b = 10.165 Å, c = 9.724 Å, β = 126.4 °
   Li: 5 O at 1.88–2.24 Å
   Mn: 5 O at 1.90–2.02 Å
   Al: 5 O at 1.71–2.06 Å
   O: 1 to 2 Al at 1.71–2.06 Å, 0 to 1 Mn at 1.90–2.02 Å, 2 to 4 Li at 1.88–2.24 Å
2) P-1, 114.5 Å³ per formula unit, energy above the lowest 0.0 kJ/mol; a = 5.204 Å, b = 5.810 Å, c = 7.697 Å, α = 89.9 °, β = 79.8 °, γ = 89.4 °
   Li: 5 O at 1.96–2.12 Å
   Mn: 5 O at 1.87–2.01 Å
   Al: 5 O at 1.77–1.94 Å
   O: 1 to 2 Al at 1.77–1.94 Å, 0 to 1 Mn at 1.87–2.01 Å, 2 to 3 Li at 1.96–2.12 Å
3) P2_1/c, 119.5 Å³ per formula unit, energy above the lowest 38.9 kJ/mol; a = 9.629 Å, b = 5.510 Å, c = 10.948 Å, β = 124.6 °
   Li: 4 to 5 O at 1.84–2.41 Å
   Mn: 5 O at 1.89–2.38 Å
   Al: 4 O at 1.74–1.80 Å
   O: 1 to 2 Al at 1.74–1.80 Å, 2 to 3 Li at 1.84–2.41 Å, 0 to 1 Mn at 1.89–2.38 Å

---

Crystal structures of Li3MnAs2 (±7 meV/atom)

1) P4_2/nmc, 106.1 Å³ per formula unit, relative energy 0 meV/atom; a = 4.214 Å, c = 11.951 Å; origin choice 2
   Li (0.750, 0.250, 0.503): 4 As at 2.60–2.65 Å, 5 Li at 2.95–2.98 Å, 1 Mn at 3.03 Å
   Li (0.250, 0.750, 0.250): 4 As at 2.54 Å, 2 Li at 2.95 Å, 4 Mn at 2.98 Å
   Mn (0.250, 0.750, 0.750): 4 As at 2.54 Å, 6 Li at 2.98–3.03 Å
   As (0.250, 0.250, 0.869): 6 Li at 2.54–2.65 Å, 2 Mn at 2.54 Å
2) P-4m2, 106.2 Å³ per formula unit, relative energy 1 meV/atom; a = 4.210 Å, c = 5.992 Å
   Li (0.000, 0.000, 0.500): 4 As at 2.63 Å, 6 Li at 2.98–3.00 Å
   Li (0.500, 0.500, 0.500): 4 As at 2.63 Å, 4 Li at 2.98 Å, 2 Mn at 3.00 Å
   Li (0.000, 0.000, 0.000): 4 As at 2.54 Å, 4 Mn at 2.98 Å, 2 Li at 3.00 Å
   Mn (0.500, 0.500, 0.000): 4 As at 2.54 Å, 6 Li at 2.98–3.00 Å
   As (0.500, 0.000, 0.762): 6 Li at 2.54–2.63 Å, 2 Mn at 2.54 Å

---

Crystal structures of Li3MnCr3O8

A) R-3m, 137.5 Å³ per formula unit, energy above the lowest 0 meV/atom; a = 5.764 Å, c = 14.338 Å
   Li (0.167, 0.333, 0.833): 6 O at 2.12 Å
   Mn (0.000, 0.000, 0.000): 6 O at 1.90 Å
   Cr (0.500, 0.000, 0.000): 6 O at 1.98 Å
   O (0.333, 0.667, 0.925): 3 Cr at 1.98 Å, 3 Li at 2.12 Å
   O (0.840, 0.681, 0.928): 1 Mn at 1.90 Å, 2 Cr at 1.99 Å, 2 Li at 2.12 Å

B) C2/m, 137.3 Å³ per formula unit, energy above the lowest 38 meV/atom; a = 10.003 Å, b = 5.741 Å, c = 5.813 Å, β = 124.7 °
   Li (0.500, 0.000, 0.000): 6 O at 2.17 Å
   Li (0.250, 0.250, 0.000): 6 O at 2.10–2.14 Å
   Mn (0.000, 0.000, 0.500): 6 O at 1.92–1.94 Å
   Cr (0.500, 0.000, 0.500): 6 O at 1.95 Å
   Cr (0.250, 0.750, 0.500): 6 O at 1.97–1.99 Å
   O (0.236, 0.500, 0.718): 3 Cr at 1.95–1.97 Å, 2 Li at 2.12 Å
   O (0.491, 0.255, 0.716): 1 Mn at 1.92 Å, 2 Cr at 1.96–1.99 Å, 2 Li at 2.14–2.17 Å
   O (0.264, 0.500, 0.277): 1 Mn at 1.94 Å, 2 Cr at 1.99 Å, 3 Li at 2.10–2.18 Å